Relaxed crystal structures (calculated, machine-learned potential, ±5 kJ/mol per atom)

Mg6CeB
Space group Amm2 (No. 38), 16 atoms in the conventional cell
Cell: a = 4.331 Å, b = 8.080 Å, c = 10.128 Å
Ce ×2; neighbours 2 B at 2.63 Å, 12 Mg at 3.10–4.10 Å, 2 Ce at 4.33 Å
Mg ×4; neighbours 9 Mg at 2.97–3.48 Å, 2 Ce at 3.13–3.44 Å
Mg ×2; neighbours 10 Mg at 2.89–3.36 Å, 2 Ce at 4.10 Å
Mg ×4; neighbours 1 B at 2.60 Å, 8 Mg at 2.89–3.48 Å, 2 Ce at 3.10 Å
Mg ×2; neighbours 10 Mg at 2.96–3.35 Å, 2 Ce at 3.18 Å
B ×2; neighbours 2 Mg at 2.60 Å, 2 Ce at 2.63 Å
Volume 177.2 Å³ per formula unit, formation energy 134 kJ/mol

---

Ag2BiSnS4
Space group I-4m2 (No. 119), 16 atoms in the conventional cell
Cell: a = 5.463 Å, c = 11.216 Å
Ag ×2; neighbours 6 S at 2.73–2.94 Å
Ag ×2; neighbours 6 S at 2.74–2.79 Å
Sn ×2; neighbours 6 S at 2.67–2.73 Å
Bi ×2; neighbours 6 S at 2.74–2.82 Å
S ×4; neighbours 3 Ag at 2.73–2.79 Å, 2 Sn at 2.73 Å, 1 Bi at 2.82 Å
S ×4; neighbours 1 Sn at 2.67 Å, 2 Bi at 2.74 Å, 3 Ag at 2.74–2.94 Å
Volume 167.4 Å³ per formula unit, formation energy -200 kJ/mol
Same arrangement of atoms: Li2CrFeO4, Li2CoSnO4, Li2CoFeO4, Li2MgZrO4

---

Rb3TaF12
Space group P1 (No. 1), 16 atoms in the conventional cell
Cell: a = 6.975 Å, b = 7.413 Å, c = 7.414 Å, α = 89.85 °, β = 88.95 °, γ = 88.89 °
Rb ×1; neighbours 12 F at 2.86–3.61 Å
Rb ×1; neighbours 8 F at 2.68–3.60 Å
Rb ×1; neighbours 8 F at 2.68–3.56 Å
Ta ×1; neighbours 8 F at 1.98–2.03 Å
F ×1; neighbours 1 Ta at 1.99 Å, 2 Rb at 2.70–2.94 Å
F ×1; neighbours 1 Ta at 2.03 Å, 3 Rb at 2.81–2.93 Å
F ×1; neighbours 1 Ta at 1.98 Å, 2 Rb at 2.68–2.86 Å
F ×1; neighbours 1 Ta at 2.03 Å, 3 Rb at 2.81–2.94 Å
F ×1; neighbours 1 Ta at 2.03 Å, 3 Rb at 2.82–2.93 Å
F ×1; neighbours 1 Ta at 1.99 Å, 2 Rb at 2.70–2.93 Å
F ×1; neighbours 2 Rb at 3.11–3.40 Å
F ×1; neighbours 1 Ta at 2.03 Å, 3 Rb at 2.80–2.91 Å
F ×1; neighbours 2 Rb at 3.60–3.61 Å
F ×1; neighbours 1 Ta at 1.98 Å, 2 Rb at 2.68–2.86 Å
F ×1; neighbours 2 Rb at 3.56–3.61 Å
F ×1; neighbours 2 Rb at 3.12–3.35 Å
Volume 383.2 Å³ per formula unit, formation energy -3745 kJ/mol

---

PrEuMnNbO6
Space group F-43m (No. 216), 40 atoms in the conventional cell
Cell: a = 8.008 Å
Pr ×4; neighbours 12 O at 2.83 Å
Eu ×4; neighbours 12 O at 2.83 Å
Mn ×4; neighbours 6 O at 2.05 Å
Nb ×4; neighbours 6 O at 1.95 Å
O ×24; neighbours 1 Nb at 1.95 Å, 1 Mn at 2.05 Å, 2 Eu at 2.83 Å, 2 Pr at 2.83 Å
Volume 128.4 Å³ per formula unit, formation energy -2885 kJ/mol
Same arrangement of atoms: SrEuBiSbO6, NaSrTbFeO6, SrCaNdSbO6, BaSrNdSbO6

---

MgSi
Space group P1 (No. 1), 24 atoms in the conventional cell
Cell: a = 5.911 Å, b = 6.120 Å, c = 13.088 Å, α = 101.55 °, β = 97.68 °, γ = 94.79 °
Mg ×1; neighbours 6 Si at 2.70–3.03 Å, 5 Mg at 3.02–3.50 Å
Mg ×1; neighbours 6 Si at 2.66–3.15 Å, 5 Mg at 3.13–3.49 Å
Mg ×1; neighbours 4 Si at 2.75–2.98 Å, 4 Mg at 3.02–3.38 Å
Mg ×1; neighbours 6 Si at 2.84–3.10 Å, 6 Mg at 3.23–3.50 Å
Mg ×1; neighbours 5 Si at 2.76–2.97 Å, 5 Mg at 3.17–3.38 Å
Mg ×1; neighbours 4 Si at 2.57–2.97 Å, 4 Mg at 2.95–3.38 Å
Mg ×1; neighbours 6 Si at 2.65–2.98 Å, 3 Mg at 3.23–3.39 Å
Mg ×1; neighbours 5 Si at 2.67–2.99 Å, 5 Mg at 3.09–3.49 Å
Mg ×1; neighbours 5 Si at 2.59–3.00 Å, 5 Mg at 3.02–3.42 Å
Mg ×1; neighbours 6 Si at 2.77–3.06 Å, 6 Mg at 3.23–3.42 Å
Mg ×1; neighbours 7 Si at 2.73–3.09 Å, 5 Mg at 3.13–3.44 Å
Mg ×1; neighbours 6 Si at 2.62–3.01 Å, 5 Mg at 2.95–3.42 Å
Si ×1; neighbours 2 Si at 2.37–2.44 Å, 6 Mg at 2.65–3.01 Å
Si ×1; neighbours 2 Si at 2.36–2.38 Å, 6 Mg at 2.66–2.98 Å
Si ×1; neighbours 2 Si at 2.39–2.44 Å, 4 Mg at 2.62–2.82 Å
Si ×1; neighbours 2 Si at 2.38–2.47 Å, 6 Mg at 2.73–3.06 Å
Si ×1; neighbours 2 Si at 2.36 Å, 6 Mg at 2.65–3.10 Å
Si ×1; neighbours 1 Si at 2.44 Å, 4 Mg at 2.59–2.94 Å
Si ×1; neighbours 2 Si at 2.37–2.39 Å, 6 Mg at 2.67–3.00 Å
Si ×1; neighbours 1 Si at 2.41 Å, 5 Mg at 2.76–2.99 Å
Si ×1; neighbours 2 Si at 2.38–2.44 Å, 6 Mg at 2.75–3.03 Å
Si ×1; neighbours 2 Si at 2.38 Å, 7 Mg at 2.65–3.15 Å
Si ×1; neighbours 2 Si at 2.39–2.41 Å, 4 Mg at 2.57–2.88 Å
Si ×1; neighbours 2 Si at 2.37–2.47 Å, 6 Mg at 2.72–2.98 Å
Volume 38.1 Å³ per formula unit, formation energy 12 kJ/mol

---

Si
Space group P6_3/mmc (No. 194), 6 atoms in the conventional cell
Cell: a = 5.281 Å, c = 3.988 Å
Si ×6; neighbours 6 Si at 2.53 Å
Volume 16.0 Å³ per formula unit, formation energy 53 kJ/mol

---

KAl3S2O14
Space group C2/m (No. 12), 40 atoms in the conventional cell
Cell: a = 12.512 Å, b = 6.409 Å, c = 7.661 Å, β = 121.79 °
K ×2; neighbours 10 O at 2.77–3.04 Å
Al ×4; neighbours 6 O at 1.87–1.89 Å
Al ×2; neighbours 6 O at 1.84–1.88 Å
S ×4; neighbours 4 O at 1.41–1.50 Å
O ×4; neighbours 1 S at 1.41 Å
O ×8; neighbours 1 S at 1.50 Å, 1 Al at 1.87 Å, 1 K at 2.91 Å
O ×4; neighbours 1 S at 1.49 Å, 1 Al at 1.88 Å, 1 K at 3.04 Å
O ×8; neighbours 1 O at 1.52 Å, 2 Al at 1.84–1.89 Å, 1 K at 2.77 Å
O ×4; neighbours 2 Al at 1.87 Å
Volume 261.1 Å³ per formula unit, formation energy -3639 kJ/mol

---

CoNb3P6O24
Space group R3 (No. 146), 102 atoms in the conventional cell
Cell: a = 8.566 Å, c = 22.057 Å
Nb ×3; neighbours 6 O at 1.94–1.97 Å
Nb ×3; neighbours 6 O at 1.93–1.95 Å
Nb ×3; neighbours 6 O at 1.92–1.98 Å
Co ×3; neighbours 6 O at 1.96–1.98 Å
P ×9; neighbours 4 O at 1.49–1.55 Å
P ×9; neighbours 4 O at 1.48–1.55 Å
O ×9; neighbours 1 P at 1.54 Å, 1 Nb at 1.95 Å
O ×9; neighbours 1 P at 1.55 Å, 1 Nb at 1.94 Å
O ×9; neighbours 1 P at 1.54 Å, 1 Nb at 1.93 Å
O ×9; neighbours 1 P at 1.49 Å, 1 Co at 1.98 Å
O ×9; neighbours 1 P at 1.54 Å, 1 Nb at 1.97 Å
O ×9; neighbours 1 P at 1.48 Å, 1 Co at 1.96 Å
O ×9; neighbours 1 P at 1.55 Å, 1 Nb at 1.92 Å
O ×9; neighbours 1 P at 1.53 Å, 1 Nb at 1.98 Å
Volume 467.2 Å³ per formula unit, formation energy -8256 kJ/mol
Same arrangement of atoms: CuV3P6O24, CoV3P6O24, FeSb3P6O24, VSb3P6O24